## Relaxed crystal structures (computed, from a machine-learned potential, ±0.03 eV per atom)

Sr2Ca6Mn7FeO24
Space group Amm2 (No. 38), 80 atoms in the conventional cell
Cell: a = 7.492 Å, b = 10.596 Å, c = 10.597 Å
Sr ×4 at 0.7499 0.5000 0.7499; neighbours 12 O at 2.68 Å
Ca ×8 at 0.7496 0.7497 0.9994; neighbours 12 O at 2.61–2.67 Å
Ca ×4 at 0.7496 0.5000 0.2491; neighbours 12 O at 2.60–2.65 Å
Mn ×4 at 0.0000 0.2515 0.2494; neighbours 6 O at 1.86–1.89 Å
Mn ×2 at 0.0000 0.5000 0.0011; neighbours 6 O at 1.87 Å
Mn ×2 at 0.5000 0.5000 0.4980; neighbours 6 O at 1.86–1.89 Å
Mn ×4 at 0.5000 0.2516 0.2494; neighbours 6 O at 1.86–1.89 Å
Mn ×2 at 0.5000 0.5000 0.0009; neighbours 6 O at 1.87 Å
Fe ×2 at 0.0000 0.5000 0.4979; neighbours 6 O at 1.86–1.89 Å
O ×4 at 0.7498 0.5000 0.4970; neighbours 1 Mn at 1.87 Å, 1 Fe at 1.87 Å, 3 Ca at 2.63–2.65 Å, 1 Sr at 2.68 Å
O ×8 at 0.7498 0.2533 0.2505; neighbours 2 Mn at 1.87 Å, 3 Ca at 2.61–2.66 Å, 1 Sr at 2.68 Å
O ×4 at 0.7499 0.5000 0.0037; neighbours 2 Mn at 1.87 Å, 3 Ca at 2.60–2.65 Å, 1 Sr at 2.69 Å
O ×4 at 0.0000 0.8722 0.1225; neighbours 1 Mn at 1.88 Å, 1 Fe at 1.89 Å, 2 Ca at 2.63 Å, 2 Sr at 2.68 Å
O ×4 at 0.0000 0.6278 0.8782; neighbours 2 Mn at 1.88 Å, 2 Ca at 2.62 Å, 2 Sr at 2.68 Å
O ×4 at 0.0000 0.6243 0.3741; neighbours 1 Fe at 1.86 Å, 1 Mn at 1.87 Å, 4 Ca at 2.65 Å
O ×4 at 0.0000 0.3762 0.1262; neighbours 2 Mn at 1.86 Å, 4 Ca at 2.63–2.67 Å
O ×4 at 0.5000 0.8720 0.1225; neighbours 2 Mn at 1.88 Å, 2 Ca at 2.62 Å, 2 Sr at 2.68 Å
O ×4 at 0.5000 0.6279 0.8783; neighbours 2 Mn at 1.88 Å, 2 Ca at 2.61 Å, 2 Sr at 2.68 Å
O ×4 at 0.5000 0.6244 0.3744; neighbours 2 Mn at 1.86 Å, 4 Ca at 2.65 Å
O ×4 at 0.5000 0.3761 0.1263; neighbours 2 Mn at 1.86 Å, 4 Ca at 2.63–2.66 Å
Volume 420.6 Å³ per formula unit, formation energy -97.96 eV per formula unit

---

PbTe
Space group Pnma (No. 62), 8 atoms in the conventional cell
Cell: a = 12.352 Å, b = 4.665 Å, c = 4.498 Å
Te ×4 at 0.1317 0.2500 0.9771; neighbours 5 Pb at 2.99–3.34 Å
Pb ×4 at 0.3737 0.2500 0.9467; neighbours 5 Te at 2.99–3.34 Å
Volume 64.8 Å³ per formula unit, formation energy -0.63 eV per formula unit

---

Li2VBO4
Space group Pna2_1 (No. 33), 32 atoms in the conventional cell
Cell: a = 10.211 Å, b = 6.175 Å, c = 4.587 Å
Li ×4 at 0.3402 0.0028 0.7520; neighbours 4 O at 1.85–1.97 Å
Li ×4 at 0.5713 0.2168 0.7514; neighbours 4 O at 1.88–2.20 Å
V ×4 at 0.1582 0.0147 0.2441; neighbours 5 O at 1.86–2.68 Å
B ×4 at 0.9095 0.2458 0.2676; neighbours 4 O at 1.47–1.50 Å
O ×4 at 0.8467 0.0394 0.1646; neighbours 1 B at 1.50 Å, 2 V at 1.96–2.68 Å, 2 Li at 1.97–2.20 Å
O ×4 at 0.3391 0.0590 0.1629; neighbours 1 B at 1.48 Å, 1 V at 1.90 Å, 2 Li at 1.92–1.98 Å
O ×4 at 0.5488 0.2442 0.1716; neighbours 1 B at 1.49 Å, 1 V at 1.89 Å, 2 Li at 1.94 Å
O ×4 at 0.9036 0.2443 0.5888; neighbours 1 B at 1.47 Å, 2 Li at 1.85–1.88 Å, 1 V at 1.86 Å
Volume 72.3 Å³ per formula unit, formation energy -19.88 eV per formula unit

---

LiSb3P2O10
Space group P1 (No. 1), 16 atoms in the conventional cell
Cell: a = 5.370 Å, b = 6.779 Å, c = 7.091 Å, α = 112.14 °, β = 109.30 °, γ = 96.06 °
Li ×1 at 0.9240 0.3868 0.8869; neighbours 5 O at 1.88–2.17 Å
Sb ×1 at 0.5478 0.4788 0.3341; neighbours 4 O at 1.97–2.27 Å
Sb ×1 at 0.8965 0.9883 0.0435; neighbours 3 O at 1.96–2.09 Å
Sb ×1 at 0.3691 0.1451 0.7899; neighbours 3 O at 2.00–2.06 Å
P ×1 at 0.6169 0.9944 0.3909; neighbours 4 O at 1.53–1.58 Å
P ×1 at 0.3215 0.5721 0.7196; neighbours 4 O at 1.48–1.56 Å
O ×1 at 0.7360 0.0682 0.6420; neighbours 1 P at 1.53 Å, 1 Li at 2.06 Å
O ×1 at 0.4820 0.8197 0.8655; neighbours 1 P at 1.56 Å, 1 Sb at 2.09 Å
O ×1 at 0.4439 0.7544 0.2660; neighbours 1 P at 1.53 Å, 1 Sb at 2.18 Å
O ×1 at 0.2715 0.5187 0.4754; neighbours 1 P at 1.55 Å, 1 Sb at 2.04 Å
O ×1 at 0.0578 0.5227 0.7393; neighbours 1 P at 1.48 Å, 1 Li at 1.88 Å
O ×1 at 0.2515 0.3059 0.0369; neighbours 2 Sb at 1.97–2.02 Å, 1 Li at 1.98 Å
O ×1 at 0.7317 0.2332 0.0413; neighbours 2 Sb at 1.96–2.00 Å, 1 Li at 2.17 Å
O ×1 at 0.5239 0.4443 0.8034; neighbours 1 P at 1.56 Å, 1 Sb at 2.06 Å, 1 Li at 2.15 Å
O ×1 at 0.8678 0.0145 0.3245; neighbours 1 P at 1.58 Å, 1 Sb at 1.99 Å
O ×1 at 0.4423 0.1426 0.3287; neighbours 1 P at 1.53 Å, 1 Sb at 2.27 Å
Volume 217.7 Å³ per formula unit, formation energy -32.80 eV per formula unit

---

LaTe
Space group Fm-3m (No. 225), 8 atoms in the conventional cell
Cell: a = 6.405 Å
La ×4 at 0.5000 0.5000 0.0000; neighbours 6 Te at 3.20 Å, 12 La at 4.53 Å
Te ×4 at 0.5000 0.0000 0.0000; neighbours 6 La at 3.20 Å
Volume 65.7 Å³ per formula unit, formation energy -3.56 eV per formula unit

---

Na8Mg3ZrSi3S3O24
Space group P1 (No. 1), 126 atoms in the conventional cell
Cell: a = 8.978 Å, b = 8.991 Å, c = 21.649 Å, α = 88.71 °, β = 89.45 °, γ = 60.66 °
Na: neighbours 6 to 9 O at 2.23–3.04 Å
Mg: neighbours 5 to 6 O at 1.89–2.54 Å
Zr: neighbours 6 O at 1.95–2.28 Å
Si: neighbours 4 O at 1.59–1.69 Å
S: neighbours 4 O at 1.45–1.52 Å
O: neighbours 0 to 1 S at 1.45–1.52 Å, 0 to 1 Mg at 1.89–2.54 Å, 1 to 4 Na at 2.23–3.04 Å, 0 to 1 Si at 1.59–1.69 Å, 0 to 1 Zr at 1.95–2.28 Å
Volume 507.7 Å³ per formula unit, formation energy -106.10 eV per formula unit

---

Sr3CaMnTi3O10
Space group P1 (No. 1), 144 atoms in the conventional cell
Cell: a = 11.013 Å, b = 11.243 Å, c = 17.457 Å, α = 108.61 °, β = 108.00 °, γ = 90.56 °
Sr: neighbours 9 O at 2.34–3.30 Å
Ca: neighbours 8 to 9 O at 2.24–3.13 Å
Ti: neighbours 4 to 6 O at 1.82–2.35 Å, 0 to 1 Ti at 2.85 Å
Mn: neighbours 4 O at 1.98–2.18 Å
O: neighbours 0 to 2 Ti at 1.82–2.35 Å, 0 to 4 Sr at 2.34–3.30 Å, 0 to 4 Ca at 2.24–3.13 Å, 0 to 2 Mn at 1.98–2.18 Å
Volume 241.8 Å³ per formula unit, formation energy -55.96 eV per formula unit

---

Al2Te2Cl7
Space group P-1 (No. 2), 22 atoms in the conventional cell
Cell: a = 7.278 Å, b = 9.332 Å, c = 11.471 Å, α = 90.10 °, β = 107.05 °, γ = 104.53 °
Al ×2 at 0.4961 0.8239 0.2897; neighbours 4 Cl at 2.10–2.27 Å
Al ×2 at 0.2448 0.4249 0.2196; neighbours 4 Cl at 2.09–2.27 Å
Te ×2 at 0.9155 0.9341 0.0729; neighbours 1 Te at 2.51 Å
Te ×2 at 0.9457 0.3606 0.4874; neighbours 1 Te at 2.51 Å
Cl ×2 at 0.4112 0.7937 0.0979; neighbours 1 Al at 2.10 Å
Cl ×2 at 0.2951 0.8968 0.3605; neighbours 1 Al at 2.11 Å
Cl ×2 at 0.4879 0.5957 0.3595; neighbours 2 Al at 2.27 Å
Cl ×2 at 0.7970 0.9435 0.3653; neighbours 1 Al at 2.11 Å
Cl ×2 at 0.3809 0.3784 0.0908; neighbours 1 Al at 2.10 Å
Cl ×2 at 0.1946 0.2428 0.3281; neighbours 1 Al at 2.13 Å
Cl ×2 at 0.9978 0.5130 0.1648; neighbours 1 Al at 2.09 Å
Volume 359.3 Å³ per formula unit, formation energy -14.36 eV per formula unit

## Relaxed crystal structures (±3 kJ/mol per atom)

### Li5Ni2Fe3O10
Space group P-1 (No. 2), 20 atoms in the conventional cell
Cell: a = 5.011 Å, b = 5.067 Å, c = 7.594 Å, α = 71.04 °, β = 71.76 °, γ = 81.07 °
Li ×2 at 0.4832 0.7783 0.4123
Li ×2 at 0.5157 0.6208 0.7707
Li ×1 at 0.0000 0.5000 0.5000
Fe ×1 at 0.5000 0.0000 0.0000
Fe ×2 at 0.0079 0.3160 0.8807
Ni ×2 at 0.0086 0.9035 0.6916
O ×2 at 0.2374 0.9517 0.8538
O ×2 at 0.7743 0.6763 0.9314
O ×2 at 0.7811 0.8740 0.5419
O ×2 at 0.2592 0.7562 0.2322
O ×2 at 0.2434 0.5473 0.6593
Volume 172.9 Å³ per formula unit, formation energy −3394 kJ/mol

### Y2CrSbO7
Space group Imma (No. 74), 44 atoms in the conventional cell
Cell: a = 7.149 Å, b = 7.216 Å, c = 10.103 Å
Y ×4 at 0.7500 0.7500 0.7500
Y ×4 at 0.0000 0.0000 0.5000
Cr ×4 at 0.7500 0.7500 0.2500
Sb ×4 at 0.5000 0.5000 0.5000
O ×4 at 0.0000 0.2500 0.3724
O ×4 at 0.0000 0.2500 0.6617
O ×4 at 0.5000 0.7500 0.5799
O ×16 at 0.2037 0.0385 0.8739
Volume 130.3 Å³ per formula unit, formation energy −3168 kJ/mol